Nb–F compounds (computed, ±0.03 eV per atom of the compound)

| compound | F per Nb | formation energy per Nb (eV) | formation energy per F (eV) |
| --- | --- | --- | --- |
| Nb2F5 | 2.50 | -9.97 | -3.99 |
| NbF4 | 4.00 | -15.33 | -3.83 |
| NbF5 | 5.00 | -18.97 | -3.79 |

2 Nb2F5 + 3 F2 → 4 NbF4: -21.44 ± 0.4 eV, or -3.57 per F
2 NbF4 + F2 → 2 NbF5: -7.27 ± 0.2 eV, or -3.64 per F

* * *

Nb–Se compounds (±0.7 kcal/mol per atom of the compound)

compound	Se per Nb	formation energy per Nb (kcal/mol)	formation energy per Se (kcal/mol)
Nb5Se4	0.80	-35	-43
Nb3Se4	1.33	-55	-42
Nb2Se3	1.50	-58	-39
NbSe2	2.00	-67	-34
NbSe3	3.00	-72	-24
NbSe4	4.00	-70	-18
Nb2Se9	4.50	-74	-17

3 Nb5Se4 + 8 Se -> 5 Nb3Se4: -312 ± 30 kcal/mol, or -39 per Se
2 Nb3Se4 + Se → 3 Nb2Se3: -17 ± 13 kcal/mol, or -17 per Se
Nb2Se3 + Se -> 2 NbSe2: -17 ± 5 kcal/mol, or -17 per Se
NbSe2 + Se -> NbSe3: -4 ± 4 kcal/mol, or -4 per Se
NbSe3 + Se → NbSe4: 1 ± 4 kcal/mol, or 1 per Se
2 NbSe4 + Se -> Nb2Se9: -8 ± 10 kcal/mol, or -8 per Se

* * *

Nb–Te compounds (±3 kJ/mol per atom of the compound)

| compound | Te per Nb | formation energy per Nb (kJ/mol) | formation energy per Te (kJ/mol) |
| --- | --- | --- | --- |
| Nb3Te | 0.33 | -35 | -106 |
| Nb5Te4 | 0.80 | -87 | -108 |
| Nb7Te6 | 0.86 | -92 | -107 |
| Nb3Te4 | 1.33 | -134 | -101 |
| Nb2Te3 | 1.50 | -138 | -92 |
| NbTe2 | 2.00 | -162 | -81 |
| NbTe4 | 4.00 | -190 | -48 |

5 Nb3Te + 7 Te -> 3 Nb5Te4: -768 ± 100 kJ/mol, or -110 per Te
7 Nb5Te4 + 2 Te -> 5 Nb7Te6: -177 ± 150 kJ/mol, or -89 per Te
2 Nb3Te4 + Te -> 3 Nb2Te3: -23 ± 60 kJ/mol, or -23 per Te
Nb2Te3 + Te → 2 NbTe2: -48 ± 20 kJ/mol, or -48 per Te
NbTe2 + 2 Te -> NbTe4: -28 ± 18 kJ/mol, or -14 per Te

* * *

Nb–Cl compounds (±0.03 eV per atom of the compound)

Nb3Cl7: Cl per Nb 2.33; formation energy per Nb -4.92 eV; formation energy per Cl -2.11 eV. Nb3Cl8: Cl per Nb 2.67; formation energy per Nb -5.58 eV; formation energy per Cl -2.09 eV. NbCl4: Cl per Nb 4.00; formation energy per Nb -7.31 eV; formation energy per Cl -1.83 eV. NbCl5: Cl per Nb 5.00; formation energy per Nb -8.39 eV; formation energy per Cl -1.68 eV.

2 Nb3Cl7 + Cl2 -> 2 Nb3Cl8: -3.92 ± 0.4 eV, or -1.96 per Cl
Nb3Cl8 + 2 Cl2 → 3 NbCl4: -5.20 ± 0.3 eV, or -1.30 per Cl
2 NbCl4 + Cl2 → 2 NbCl5: -2.17 ± 0.2 eV, or -1.08 per Cl

* * *

Nd–S compounds

compound  S per Nd  formation energy per Nd (eV)  formation energy per S (eV)
NdS       1.00      -4.74                         -4.74
Nd3S4     1.33      -5.65                         -4.24
Nd2S3     1.50      -6.05                         -4.04
NdS2      2.00      -6.22                         -3.11

* * *

Nd–Cl compounds (±0.7 kcal/mol per atom of the compound)

compound,Cl per Nd,formation energy per Nd (kcal/mol),formation energy per Cl (kcal/mol)
NdCl2,2.00,-169,-85
NdCl3,3.00,-248,-83

2 NdCl2 + Cl2 → 2 NdCl3: -158 ± 4 kcal/mol, or -79 per Cl